# Crystal structure (computed, ±3 kJ/mol per atom)

Pd16S7
Space group I-43m (No. 217), 46 atoms in the conventional cell
Cell: a = 8.891 Å
Pd ×24 at 0.4182 0.8300 0.8300; neighbours 2 S at 2.26–2.30 Å
Pd ×8 at 0.8829 0.8829 0.1171; neighbours 3 S at 2.46 Å
S ×6 at 0.5000 0.5000 0.0000; neighbours 4 Pd at 2.26 Å
S ×8 at 0.3452 0.3452 0.3452; neighbours 6 Pd at 2.30–2.46 Å
Volume 351.4 Å³ per formula unit, formation energy -652 kJ/mol

---

# Crystal structures (±5 kJ/mol per atom)

### Sr2AgZn
Space group P4/mmm (No. 123), 4 atoms in the conventional cell
Cell: a = 5.500 Å, c = 3.886 Å
Sr ×2 at 0.5000 0.0000 0.5000; neighbours 4 Ag at 3.37 Å, 4 Zn at 3.37 Å, 6 Sr at 3.89 Å
Zn ×1 at 0.0000 0.0000 0.0000; neighbours 8 Sr at 3.37 Å
Ag ×1 at 0.5000 0.5000 0.0000; neighbours 8 Sr at 3.37 Å
Volume 117.5 Å³ per formula unit, formation energy -60 kJ/mol
Same arrangement of atoms: Y2CdHg, LiSr2Ga

### Sm2ZnSb4
Space group P-4m2 (No. 115), 7 atoms in the conventional cell
Cell: a = 4.283 Å, c = 9.988 Å
Sm ×2 at 0.0000 0.5000 0.2516; neighbours 9 Sb at 3.18–4.07 Å, 2 Zn at 3.30 Å, 4 Sm at 4.28 Å
Zn ×1 at 0.0000 0.0000 0.0000; neighbours 4 Sb at 2.65 Å, 4 Sm at 3.30 Å
Sb ×1 at 0.0000 0.0000 0.5000; neighbours 4 Sb at 3.03 Å, 4 Sm at 3.28 Å
Sb ×1 at 0.5000 0.5000 0.5000; neighbours 4 Sb at 3.03 Å, 4 Sm at 3.28 Å
Sb ×2 at 0.0000 0.5000 0.8441; neighbours 2 Zn at 2.65 Å, 5 Sm at 3.18–4.07 Å
Volume 183.2 Å³ per formula unit, formation energy -589 kJ/mol
Same arrangement of atoms: Ce2ZnSb4, Ce2ZnBi4

### K4Fe4P5O20
Space group Cc (No. 9), 132 atoms in the conventional cell
Cell: a = 13.622 Å, b = 13.668 Å, c = 9.508 Å, β = 90.01 °
K ×4 at 0.0532 0.1185 0.4607; neighbours 10 O at 2.67–3.53 Å
K ×4 at 0.3761 0.9533 0.0424; neighbours 10 O at 2.70–3.44 Å
K ×4 at 0.4542 0.3863 0.4522; neighbours 10 O at 2.74–3.53 Å
K ×4 at 0.1161 0.5506 0.0412; neighbours 9 O at 2.72–3.04 Å
Fe ×4 at 0.3110 0.6186 0.2857; neighbours 5 O at 1.91–2.01 Å
Fe ×4 at 0.3833 0.1893 0.2123; neighbours 5 O at 1.90–2.00 Å
Fe ×4 at 0.1890 0.8798 0.2941; neighbours 5 O at 1.98–2.10 Å
Fe ×4 at 0.1180 0.3122 0.2088; neighbours 5 O at 1.88–2.01 Å
P ×4 at 0.9138 0.3369 0.3674; neighbours 4 O at 1.52–1.54 Å
P ×4 at 0.1625 0.0877 0.1394; neighbours 4 O at 1.51–1.55 Å
P ×4 at 0.5833 0.1632 0.3663; neighbours 4 O at 1.52–1.55 Å
P ×4 at 0.3349 0.4146 0.1296; neighbours 4 O at 1.52 Å
P ×4 at 0.7536 0.2484 0.9979; neighbours 4 O at 1.52–1.54 Å
O ×4 at 0.9379 0.3453 0.5240; neighbours 1 P at 1.53 Å, 1 Fe at 2.00 Å, 3 K at 2.82–3.53 Å
O ×4 at 0.1516 0.0620 0.9856; neighbours 1 P at 1.51 Å, 1 Fe at 2.05 Å, 3 K at 2.80–3.44 Å
O ×4 at 0.5618 0.1479 0.5224; neighbours 1 P at 1.53 Å, 1 Fe at 2.01 Å, 2 K at 2.82–2.89 Å
O ×4 at 0.3485 0.4367 0.9737; neighbours 1 P at 1.52 Å, 1 Fe at 2.01 Å, 2 K at 2.82–2.89 Å
O ×4 at 0.3300 0.9050 0.3280; neighbours 1 P at 1.52 Å, 1 Fe at 1.98 Å, 2 K at 2.86–2.88 Å
O ×4 at 0.0978 0.1782 0.1729; neighbours 1 P at 1.55 Å, 1 Fe at 1.88 Å, 2 K at 2.92–3.00 Å
O ×4 at 0.1744 0.6023 0.3251; neighbours 1 P at 1.55 Å, 1 Fe at 1.91 Å, 2 K at 2.90–3.04 Å
O ×4 at 0.3978 0.3259 0.1707; neighbours 1 P at 1.53 Å, 1 Fe at 1.92 Å, 2 K at 2.90–3.01 Å
O ×4 at 0.0055 0.3730 0.2877; neighbours 1 P at 1.54 Å, 1 Fe at 1.90 Å, 2 K at 3.03–3.12 Å
O ×4 at 0.1246 0.0038 0.2290; neighbours 1 P at 1.52 Å, 1 Fe at 2.01 Å, 3 K at 2.87–3.53 Å
O ×4 at 0.4958 0.1196 0.2842; neighbours 1 P at 1.54 Å, 1 Fe at 1.93 Å, 2 K at 2.99–3.11 Å
O ×4 at 0.3741 0.5028 0.2129; neighbours 1 P at 1.54 Å, 1 Fe at 1.93 Å, 2 K at 2.98–3.10 Å
O ×4 at 0.8911 0.2304 0.3273; neighbours 1 P at 1.54 Å, 1 Fe at 1.92 Å, 1 K at 2.97 Å
O ×4 at 0.2701 0.1124 0.1764; neighbours 1 P at 1.55 Å, 1 Fe at 1.90 Å, 1 K at 2.91 Å
O ×4 at 0.5969 0.2701 0.3279; neighbours 1 P at 1.52 Å, 1 Fe at 1.98 Å, 1 K at 2.77 Å
O ×4 at 0.2270 0.3970 0.1660; neighbours 1 P at 1.53 Å, 1 Fe at 1.93 Å, 1 K at 2.85 Å
O ×4 at 0.2833 0.6599 0.0894; neighbours 1 P at 1.54 Å, 1 Fe at 1.99 Å, 2 K at 2.74–2.76 Å
O ×4 at 0.3432 0.2221 0.4084; neighbours 1 P at 1.54 Å, 1 Fe at 1.99 Å, 2 K at 2.74 Å
O ×4 at 0.2212 0.8343 0.0883; neighbours 1 P at 1.52 Å, 1 Fe at 2.10 Å, 2 K at 2.67–2.70 Å
O ×4 at 0.1684 0.2838 0.4021; neighbours 1 P at 1.54 Å, 1 Fe at 2.00 Å, 2 K at 2.72–2.81 Å
Volume 442.6 Å³ per formula unit, formation energy -7532 kJ/mol

### NbNiAl
Space group Amm2 (No. 38), 24 atoms in the conventional cell
Cell: a = 7.997 Å, b = 5.008 Å, c = 8.423 Å
Nb ×4 at 0.1969 0.5000 0.1660; neighbours 5 Ni at 2.79–2.96 Å, 7 Al at 2.87–2.96 Å, 4 Nb at 2.94–3.15 Å
Nb ×4 at 0.3210 0.5000 0.8375; neighbours 5 Al at 2.82–2.92 Å, 7 Ni at 2.82–2.97 Å, 4 Nb at 2.86–3.06 Å
Al ×4 at 0.2617 0.5000 0.5076; neighbours 4 Ni at 2.40–2.45 Å, 2 Al at 2.60 Å, 6 Nb at 2.82–2.92 Å
Al ×4 at 0.0000 0.7425 0.9057; neighbours 2 Ni at 2.40–2.50 Å, 4 Al at 2.43–2.60 Å, 6 Nb at 2.87–2.96 Å
Ni ×2 at 0.0000 0.5000 0.6596; neighbours 6 Al at 2.40–2.50 Å, 6 Nb at 2.96 Å
Ni ×4 at 0.5000 0.2590 0.0878; neighbours 4 Ni at 2.38–2.59 Å, 2 Al at 2.40 Å, 6 Nb at 2.79–2.86 Å
Ni ×2 at 0.5000 0.5000 0.3310; neighbours 4 Ni at 2.38–2.52 Å, 2 Al at 2.42 Å, 6 Nb at 2.79–2.88 Å
Volume 42.2 Å³ per formula unit, formation energy -129 kJ/mol

### Be2Eu2SiO7
Space group P-42_1m (No. 113), 24 atoms in the conventional cell
Cell: a = 7.351 Å, c = 4.789 Å
Eu ×4 at 0.6604 0.8396 0.0045; neighbours 8 O at 2.29–2.64 Å
Be ×4 at 0.1360 0.3640 0.4618; neighbours 4 O at 1.56–1.71 Å
Si ×2 at 0.5000 0.5000 0.5000; neighbours 4 O at 1.63 Å
O ×2 at 0.5000 0.0000 0.6761; neighbours 2 Be at 1.56 Å, 2 Eu at 2.29 Å
O ×4 at 0.1408 0.3592 0.7914; neighbours 1 Be at 1.58 Å, 3 Eu at 2.30–2.42 Å
O ×8 at 0.5786 0.3362 0.6949; neighbours 1 Si at 1.63 Å, 1 Be at 1.71 Å, 2 Eu at 2.40–2.64 Å
Volume 129.4 Å³ per formula unit, formation energy -3917 kJ/mol
Same arrangement of atoms: Be2Y2SiO7, Ca2B2SiO7, Be2Dy2GeO7, Be2Gd2GeO7

### Sr2Zn3Cu5La14O32
Space group Pm (No. 6), 56 atoms in the conventional cell
Cell: a = 5.450 Å, b = 5.357 Å, c = 25.827 Å, β = 90.12 °
Sr ×1 at 0.4999 0.5000 0.6811; neighbours 9 O at 2.41–2.87 Å
Sr ×1 at 0.9958 0.5000 0.9284; neighbours 9 O at 2.53–2.89 Å
La ×1 at 0.5088 0.5000 0.1812; neighbours 9 O at 2.30–3.05 Å
La ×1 at 0.0119 0.5000 0.0679; neighbours 9 O at 2.41–3.10 Å
La ×1 at 0.5115 0.0000 0.4299; neighbours 9 O at 2.30–3.02 Å
La ×1 at 0.0136 0.0000 0.3183; neighbours 9 O at 2.45–3.11 Å
La ×1 at 0.9949 0.0000 0.1812; neighbours 9 O at 2.30–3.04 Å
La ×1 at 0.4901 0.0000 0.0693; neighbours 9 O at 2.39–3.08 Å
La ×1 at 0.0171 0.5000 0.5727; neighbours 9 O at 2.36–3.16 Å
La ×1 at 0.9915 0.5000 0.4299; neighbours 9 O at 2.31–3.13 Å
La ×1 at 0.4934 0.5000 0.3178; neighbours 9 O at 2.35–3.09 Å
La ×1 at 0.5107 0.0000 0.9302; neighbours 9 O at 2.31–3.09 Å
La ×1 at 0.0046 0.0000 0.8198; neighbours 9 O at 2.31–3.04 Å
La ×1 at 0.9832 0.0000 0.6819; neighbours 9 O at 2.43–3.17 Å
La ×1 at 0.4947 0.0000 0.5708; neighbours 9 O at 2.25–2.98 Å
La ×1 at 0.4896 0.5000 0.8185; neighbours 9 O at 2.30–2.90 Å
Zn ×1 at 0.9998 0.5000 0.2466; neighbours 5 O at 1.92–2.23 Å
Zn ×1 at 0.0026 0.0000 0.5006; neighbours 6 O at 1.96–2.29 Å
Zn ×1 at 0.5052 0.0000 0.2464; neighbours 5 O at 1.92–2.21 Å
Cu ×1 at 0.9960 0.5000 0.7497; neighbours 6 O at 1.94–2.21 Å
Cu ×1 at 0.5022 0.5000 0.5008; neighbours 6 O at 1.87–2.42 Å
Cu ×1 at 0.9999 0.0000 0.9984; neighbours 6 O at 1.91–2.45 Å
Cu ×1 at 0.4955 0.0000 0.7489; neighbours 6 O at 1.88–2.40 Å
Cu ×1 at 0.5019 0.5000 0.9983; neighbours 6 O at 1.91–2.46 Å
O ×2 at 0.7486 0.7516 0.0058; neighbours 2 Cu at 1.91 Å, 3 La at 2.54–2.69 Å, 1 Sr at 2.76 Å
O ×1 at 0.9566 0.5000 0.1607; neighbours 1 Zn at 2.23 Å, 5 La at 2.41–3.05 Å
O ×1 at 0.4554 0.5000 0.0930; neighbours 5 La at 2.30–3.10 Å, 1 Cu at 2.46 Å
O ×2 at 0.7536 0.2490 0.2575; neighbours 2 Zn at 1.92 Å, 4 La at 2.50–2.73 Å
O ×2 at 0.2518 0.2493 0.2450; neighbours 2 Zn at 1.92 Å, 4 La at 2.54–2.66 Å
O ×1 at 0.9628 0.0000 0.4124; neighbours 1 Zn at 2.29 Å, 5 La at 2.45–3.02 Å
O ×1 at 0.4549 0.0000 0.3417; neighbours 5 La at 2.30–3.11 Å
O ×1 at 0.5450 0.0000 0.1613; neighbours 1 Zn at 2.21 Å, 5 La at 2.39–3.04 Å
O ×1 at 0.0447 0.0000 0.0928; neighbours 5 La at 2.30–3.08 Å, 1 Cu at 2.45 Å
O ×2 at 0.7467 0.7436 0.5051; neighbours 1 Cu at 1.87 Å, 1 Zn at 1.96 Å, 4 La at 2.58–2.70 Å
O ×2 at 0.2588 0.7446 0.4943; neighbours 1 Cu at 1.87 Å, 1 Zn at 1.96 Å, 4 La at 2.56–2.75 Å
O ×1 at 0.9786 0.5000 0.6641; neighbours 1 Cu at 2.21 Å, 3 La at 2.37–2.72 Å, 2 Sr at 2.65–2.87 Å
O ×1 at 0.4430 0.5000 0.5886; neighbours 1 Cu at 2.29 Å, 4 La at 2.36–3.16 Å, 1 Sr at 2.41 Å
O ×1 at 0.5552 0.5000 0.4077; neighbours 5 La at 2.35–3.13 Å, 1 Cu at 2.42 Å
O ×1 at 0.0500 0.5000 0.3415; neighbours 5 La at 2.31–3.09 Å
O ×2 at 0.7444 0.2425 0.7538; neighbours 2 Cu at 1.88–1.95 Å, 3 La at 2.57–2.61 Å, 1 Sr at 2.68 Å
O ×2 at 0.2464 0.2417 0.7473; neighbours 2 Cu at 1.88–1.94 Å, 3 La at 2.56–2.65 Å, 1 Sr at 2.60 Å
O ×1 at 0.9534 0.0000 0.9085; neighbours 3 La at 2.31–3.09 Å, 1 Cu at 2.34 Å, 2 Sr at 2.74 Å
O ×1 at 0.4560 0.0000 0.8414; neighbours 5 La at 2.31–3.04 Å, 1 Cu at 2.40 Å
O ×1 at 0.5522 0.0000 0.6571; neighbours 3 La at 2.25–3.17 Å, 1 Cu at 2.39 Å, 2 Sr at 2.76 Å
O ×1 at 0.0357 0.0000 0.5877; neighbours 1 Zn at 2.26 Å, 5 La at 2.45–2.98 Å
O ×2 at 0.2536 0.7528 0.9987; neighbours 2 Cu at 1.91 Å, 3 La at 2.59–2.62 Å, 1 Sr at 2.66 Å
O ×1 at 0.5163 0.5000 0.9075; neighbours 3 La at 2.30–2.74 Å, 1 Cu at 2.35 Å, 2 Sr at 2.67–2.89 Å
O ×1 at 0.0193 0.5000 0.8305; neighbours 1 Cu at 2.09 Å, 1 Sr at 2.53 Å, 4 La at 2.58–2.90 Å
Volume 753.9 Å³ per formula unit, formation energy -15557 kJ/mol